Relaxed crystal structures (calculated, from a machine-learned potential, ±0.05 eV/atom)

### YRuB2
Space group Pnma (No. 62), 16 atoms in the conventional cell
Cell: a = 5.875 Å, b = 5.289 Å, c = 6.334 Å
Y ×4 at 0.0109 0.2500 0.3362
B ×8 at 0.3686 0.0837 0.5382
Ru ×4 at 0.1822 0.2500 0.8165
Volume 49.2 Å³ per formula unit, formation energy -0.616 eV/atom

---

### B2S3
Space group I4_1/a (No. 88), 500 atoms in the conventional cell, origin choice 2
Cell: a = 16.029 Å, c = 30.398 Å
B ×16 at 0.7058 0.6726 0.9445
B ×16 at 0.0621 0.1831 0.5171
B ×16 at 0.1860 0.0325 0.5176
B ×16 at 0.9473 0.4793 0.8759
B ×16 at 0.0745 0.3171 0.5879
B ×16 at 0.1015 0.5951 0.7312
B ×16 at 0.2024 0.1725 0.5914
B ×16 at 0.0531 0.0406 0.5890
B ×16 at 0.8388 0.6416 0.8753
B ×8 at 0.0000 0.7500 0.7306
B ×16 at 0.8171 0.5068 0.9462
B ×16 at 0.9739 0.6167 0.9474
B ×16 at 0.9730 0.6154 0.8038
S ×16 at 0.6246 0.6088 0.9792
S ×16 at 0.7556 0.5849 0.9088
S ×16 at 0.9162 0.6925 0.7660
S ×8 at 0.5000 0.7500 0.9798
S ×16 at 0.1587 0.5151 0.6938
S ×16 at 0.8980 0.5594 0.9850
S ×16 at 0.1311 0.1011 0.6268
S ×16 at 0.8892 0.5592 0.8379
S ×16 at 0.2761 0.2320 0.6267
S ×16 at 0.8696 0.4249 0.9117
S ×16 at 0.9878 0.1112 0.5506
S ×16 at 0.6493 0.7497 0.9093
S ×16 at 0.1132 0.9683 0.5524
S ×4 at 0.0000 0.2500 0.6250
S ×16 at 0.0307 0.5330 0.9131
S ×16 at 0.1402 0.2459 0.5524
S ×16 at 0.0212 0.5340 0.7662
S ×16 at 0.9471 0.8265 0.6940
S ×16 at 0.7409 0.4517 0.9830
S ×16 at 0.9209 0.6970 0.9102
Volume 78.1 Å³ per formula unit, formation energy -0.574 eV/atom

---

### BS2
Space group P-1 (No. 2), 36 atoms in the conventional cell
Cell: a = 4.095 Å, b = 13.802 Å, c = 14.197 Å, α = 76.82 °, β = 81.78 °, γ = 86.94 °
B ×2 at 0.2349 0.0980 0.1723
B ×2 at 0.1147 0.4127 0.7284
B ×2 at 0.1165 0.3051 0.1868
B ×2 at 0.9014 0.2075 0.7904
B ×2 at 0.3621 0.1562 0.3472
B ×2 at 0.2985 0.2721 0.6018
S ×2 at 0.2098 0.2819 0.3100
S ×2 at 0.1128 0.1657 0.6862
S ×2 at 0.3737 0.0519 0.2892
S ×2 at 0.2756 0.4022 0.6054
S ×2 at 0.1636 0.2233 0.1029
S ×2 at 0.8814 0.3264 0.8256
S ×2 at 0.1102 0.0173 0.0997
S ×2 at 0.2539 0.5312 0.7371
S ×2 at 0.9600 0.4295 0.1347
S ×2 at 0.6443 0.1194 0.8832
S ×2 at 0.5157 0.1235 0.4653
S ×2 at 0.5681 0.2634 0.4915
Volume 64.4 Å³ per formula unit, formation energy -0.403 eV/atom